Relaxed crystal structure (calculated, ±3 kJ/mol per atom)

Na5Ga2Hf2SiP5O24
Space group P1 (No. 1), 117 atoms in the conventional cell
Cell: a = 8.740 Å, b = 8.767 Å, c = 21.801 Å, α = 89.96 °, β = 89.97 °, γ = 60.12 °
Na: neighbours 6 to 9 O at 2.25–3.03 Å
Hf: neighbours 6 O at 1.95–2.16 Å
Ga: neighbours 6 O at 1.86–2.15 Å
Si: neighbours 4 O at 1.60–1.64 Å
P: neighbours 4 O at 1.50–1.56 Å
O: neighbours 0 to 1 P at 1.50–1.56 Å, 0 to 1 Ga at 1.86–2.15 Å, 0 to 3 Na at 2.25–3.03 Å, 0 to 1 Hf at 1.95–2.16 Å, 0 to 1 Si at 1.60–1.64 Å
Volume 482.8 Å³ per formula unit, formation energy −10455 kJ/mol